Polymorphs of KTi2P3O12 (calculated, ±7 meV/atom)

A) R-3c, 232.3 Å³ per formula unit, energy above the lowest 0 meV/atom; a = 8.365 Å, c = 22.997 Å
   K (0.333, 0.667, 0.667): 12 O at 2.73–3.42 Å
   Ti (0.333, 0.667, 0.517): 6 O at 1.92–1.94 Å
   P (0.616, 0.667, 0.417): 4 O at 1.52 Å
   O (0.125, 0.512, 0.364): 1 P at 1.53 Å, 1 Ti at 1.92 Å, 1 K at 3.42 Å
   O (0.864, 0.364, 0.431): 1 P at 1.52 Å, 1 Ti at 1.94 Å, 1 K at 2.73 Å

B) P2_13, 233.2 Å³ per formula unit, energy above the lowest 12 meV/atom; a = 9.771 Å
   K (0.425, 0.925, 0.575): 15 O at 2.82–3.53 Å
   Ti (0.913, 0.413, 0.087): 6 O at 1.92 Å
   Ti (0.640, 0.140, 0.360): 6 O at 1.92–1.94 Å
   P (0.227, 0.374, 0.955): 4 O at 1.52 Å
   O (0.302, 0.238, 0.976): 1 P at 1.53 Å, 1 Ti at 1.93 Å, 2 K at 2.90–3.27 Å
   O (0.079, 0.354, 0.999): 1 P at 1.53 Å, 1 Ti at 1.92 Å, 1 K at 2.82 Å
   O (0.300, 0.481, 0.042): 1 P at 1.52 Å, 1 Ti at 1.92 Å, 1 K at 2.97 Å
   O (0.234, 0.417, 0.805): 1 P at 1.53 Å, 1 Ti at 1.94 Å, 1 K at 3.53 Å